Crystal structure (calculated, ±0.03 eV/atom)

BaTbMn2O6
Space group P2_1/c (No. 14), 40 atoms in the conventional cell
Cell: a = 7.670 Å, b = 10.944 Å, c = 5.459 Å, β = 90.46 °
Ba ×4 at 0.0053 0.8764 0.2469
Tb ×4 at 0.5068 0.8814 0.2619
Mn ×4 at 0.2575 0.8747 0.7459
Mn ×4 at 0.2563 0.3756 0.7529
O ×4 at 0.2952 0.7595 0.4661
O ×4 at 0.2969 0.2635 0.4862
O ×4 at 0.2450 0.0135 0.5263
O ×4 at 0.2771 0.5122 0.5211
O ×4 at 0.0004 0.8649 0.7559
O ×4 at 0.5003 0.9030 0.7044
Volume 114.6 Å³ per formula unit, formation energy -2.744 eV/atom